Relaxed crystal structure (calculated, from a machine-learned potential, ±3 kJ/mol per atom)

### CaYC2O8
Space group C222_1 (No. 20), 192 atoms in the conventional cell
Cell: a = 10.838 Å, b = 11.190 Å, c = 20.741 Å
Ca ×8 at 0.8785 0.6064 0.9309; neighbours 9 O at 2.24–3.12 Å
Ca ×8 at 0.3843 0.3784 0.1851; neighbours 7 O at 2.35–2.98 Å
Y ×8 at 0.6435 0.3400 0.8312; neighbours 9 O at 2.25–2.71 Å
Y ×8 at 0.1443 0.6383 0.0843; neighbours 9 O at 2.20–2.60 Å
C ×8 at 0.3853 0.1956 0.0772; neighbours 3 O at 1.27–1.31 Å
C ×8 at 0.3146 0.4057 0.3394; neighbours 3 O at 1.27 Å
C ×8 at 0.5847 0.0970 0.8364; neighbours 3 O at 1.27–1.30 Å
C ×8 at 0.3989 0.6021 0.0849; neighbours 3 O at 1.26–1.30 Å
O ×8 at 0.5132 0.4151 0.9111; neighbours 1 C at 1.26 Å, 1 Y at 2.33 Å
O ×8 at 0.0578 0.5110 0.1515; neighbours 1 C at 1.27 Å, 1 Y at 2.20 Å, 1 Ca at 2.90 Å
O ×8 at 0.6647 0.3292 0.0137; neighbours 1 Y at 2.60 Å, 1 Ca at 2.68 Å
O ×8 at 0.6810 0.1917 0.2756; neighbours 1 Y at 2.25 Å, 1 Ca at 2.35 Å
O ×8 at 0.7724 0.2786 0.9152; neighbours 1 C at 1.27 Å, 1 Y at 2.34 Å, 1 Ca at 2.98 Å
O ×8 at 0.7098 0.3021 0.1390; neighbours 1 C at 1.27 Å, 1 Y at 2.27 Å, 1 Ca at 2.55 Å
O ×8 at 0.1440 0.5467 0.9795; neighbours 1 O at 1.35 Å, 2 Y at 2.40–2.46 Å, 1 Ca at 3.12 Å
O ×8 at 0.4539 0.6464 0.2284; neighbours 1 O at 1.34 Å, 2 Y at 2.38–2.40 Å
O ×8 at 0.5237 0.1812 0.8652; neighbours 1 C at 1.30 Å, 1 Ca at 2.24 Å, 1 Y at 2.31 Å
O ×8 at 0.3213 0.5379 0.1182; neighbours 1 C at 1.30 Å, 1 Y at 2.33 Å, 1 Ca at 2.36 Å
O ×8 at 0.1704 0.6310 0.7984; neighbours 1 C at 1.28 Å, 1 Ca at 2.35 Å, 1 Y at 2.45 Å
O ×8 at 0.3492 0.6835 0.0487; neighbours 1 C at 1.30 Å, 1 Y at 2.39 Å, 1 Ca at 2.41 Å
O ×8 at 0.5997 0.4294 0.2015; neighbours 1 C at 1.28 Å, 2 Ca at 2.43 Å, 1 Y at 2.71 Å
O ×8 at 0.5782 0.1059 0.4584; neighbours 1 C at 1.31 Å, 2 Ca at 2.34–2.49 Å, 1 Y at 2.59 Å
O ×8 at 0.4707 0.2552 0.1053; neighbours 1 C at 1.28 Å, 1 Y at 2.33 Å, 1 Ca at 2.35 Å
O ×8 at 0.2493 0.4931 0.3604; neighbours 1 C at 1.28 Å, 1 Y at 2.28 Å, 1 Ca at 2.30 Å
Volume 157.2 Å³ per formula unit, formation energy -2402 kJ/mol